# Relaxed crystal structures (calculated, machine-learned potential, ±0.03 eV per atom)

### ReOF4
Space group C2/c (No. 15), 96 atoms in the conventional cell
Cell: a = 18.451 Å, b = 5.474 Å, c = 14.361 Å, β = 113.66 °
Re ×8 at 0.3644 0.4124 0.6099; neighbours 1 O at 1.64 Å, 5 F at 1.85–2.26 Å
Re ×8 at 0.8896 0.4123 0.8182; neighbours 1 O at 1.64 Å, 5 F at 1.85–2.27 Å
O ×8 at 0.6766 0.3769 0.4769; neighbours 1 Re at 1.64 Å
O ×8 at 0.3683 0.8750 0.3840; neighbours 1 Re at 1.64 Å
F ×8 at 0.4190 0.1235 0.7298; neighbours 2 Re at 1.95–2.26 Å
F ×8 at 0.7951 0.3633 0.7067; neighbours 1 Re at 1.85 Å
F ×8 at 0.5809 0.6250 0.7747; neighbours 2 Re at 1.94–2.27 Å
F ×8 at 0.7901 0.8654 0.6651; neighbours 1 Re at 1.86 Å
F ×8 at 0.5030 0.1385 0.1088; neighbours 1 Re at 1.85 Å
F ×8 at 0.5383 0.6399 0.3955; neighbours 1 Re at 1.85 Å
F ×8 at 0.6296 0.6330 0.6235; neighbours 1 Re at 1.85 Å
F ×8 at 0.6718 0.8690 0.4658; neighbours 1 Re at 1.85 Å
Volume 83.0 Å³ per formula unit, formation energy −12.30 eV per formula unit

### ReO2F3
Space group Cmce (No. 64), 96 atoms in the conventional cell
Cell: a = 11.010 Å, b = 9.868 Å, c = 13.406 Å
Re ×8 at 0.2341 0.5000 0.5000; neighbours 2 O at 1.68 Å, 4 F at 1.84–2.09 Å
Re ×8 at 0.5000 0.3269 0.3215; neighbours 2 O at 1.67 Å, 4 F at 1.84–2.09 Å
O ×16 at 0.3815 0.7380 0.7404; neighbours 1 Re at 1.67 Å
O ×16 at 0.8612 0.4291 0.4178; neighbours 1 Re at 1.68 Å
F ×8 at 0.5000 0.2059 0.4270; neighbours 1 Re at 1.85 Å
F ×16 at 0.6177 0.4272 0.4188; neighbours 2 Re at 2.09 Å
F ×16 at 0.2717 0.3481 0.5737; neighbours 1 Re at 1.84 Å
F ×8 at 0.5000 0.0031 0.7643; neighbours 1 Re at 1.84 Å
Volume 91.0 Å³ per formula unit, formation energy −11.71 eV per formula unit

### ReSbOF9
Space group P2_1/c (No. 14), 48 atoms in the conventional cell
Cell: a = 5.429 Å, b = 9.952 Å, c = 12.338 Å, β = 98.50 °
Re ×4 at 0.3305 0.9800 0.7086; neighbours 1 O at 1.64 Å, 5 F at 1.83–2.26 Å
Sb ×4 at 0.9875 0.7427 0.5034; neighbours 6 F at 1.84–2.05 Å
O ×4 at 0.4985 0.8480 0.7515; neighbours 1 Re at 1.64 Å
F ×4 at 0.2008 0.9062 0.5583; neighbours 1 Re at 2.02 Å, 1 Sb at 2.05 Å
F ×4 at 0.0186 0.9404 0.7429; neighbours 1 Re at 1.85 Å
F ×4 at 0.9088 0.8511 0.3723; neighbours 1 Sb at 1.94 Å, 1 Re at 2.26 Å
F ×4 at 0.5509 0.0814 0.6425; neighbours 1 Re at 1.84 Å
F ×4 at 0.7326 0.8348 0.5548; neighbours 1 Sb at 1.85 Å
F ×4 at 0.7932 0.5997 0.4482; neighbours 1 Sb at 1.84 Å
F ×4 at 0.3840 0.0914 0.8276; neighbours 1 Re at 1.83 Å
F ×4 at 0.1030 0.6741 0.6408; neighbours 1 Sb at 1.85 Å
F ×4 at 0.2649 0.6865 0.4462; neighbours 1 Sb at 1.84 Å
Volume 164.8 Å³ per formula unit, formation energy −26.36 eV per formula unit

### Re6Se8O7F6
Space group P1 (No. 1), 54 atoms in the conventional cell
Cell: a = 9.976 Å, b = 10.877 Å, c = 10.982 Å, α = 71.83 °, β = 73.12 °, γ = 72.57 °
Re ×1 at 0.5323 0.3196 0.0436; neighbours 1 F at 1.91 Å, 3 Se at 2.43–2.52 Å, 4 Re at 2.63–2.66 Å
Re ×1 at 0.4680 0.6809 0.9565; neighbours 1 F at 1.91 Å, 3 Se at 2.43–2.52 Å, 4 Re at 2.63–2.66 Å
Re ×1 at 0.9733 0.9671 0.6772; neighbours 1 F at 1.91 Å, 3 Se at 2.43–2.52 Å, 4 Re at 2.63–2.67 Å
Re ×1 at 0.0267 0.0328 0.3224; neighbours 1 F at 1.91 Å, 3 Se at 2.43–2.52 Å, 4 Re at 2.63–2.67 Å
Re ×1 at 0.6623 0.4918 0.8536; neighbours 1 F at 1.92 Å, 4 Se at 2.46–2.60 Å, 4 Re at 2.64–2.76 Å
Re ×1 at 0.3379 0.5087 0.1465; neighbours 1 F at 1.92 Å, 4 Se at 2.46–2.60 Å, 4 Re at 2.64–2.76 Å
Re ×1 at 0.8352 0.1489 0.5035; neighbours 1 F at 1.93 Å, 4 Se at 2.46–2.60 Å, 4 Re at 2.64–2.76 Å
Re ×1 at 0.1649 0.8509 0.4961; neighbours 1 F at 1.93 Å, 4 Se at 2.46–2.60 Å, 4 Re at 2.64–2.76 Å
Re ×1 at 0.6183 0.4882 0.1147; neighbours 1 F at 1.92 Å, 4 Se at 2.46–2.58 Å, 4 Re at 2.63–2.76 Å
Re ×1 at 0.3820 0.5124 0.8854; neighbours 1 F at 1.92 Å, 4 Se at 2.46–2.58 Å, 4 Re at 2.63–2.76 Å
Re ×1 at 0.8837 0.8800 0.5240; neighbours 1 F at 1.92 Å, 4 Se at 2.46–2.58 Å, 4 Re at 2.63–2.76 Å
Re ×1 at 0.1164 0.1198 0.4756; neighbours 1 F at 1.92 Å, 4 Se at 2.46–2.58 Å, 4 Re at 2.63–2.76 Å
Se ×1 at 0.8383 0.3664 0.9910; neighbours 1 O at 1.64 Å, 2 Re at 2.46 Å
Se ×1 at 0.1620 0.6342 0.0091; neighbours 1 O at 1.64 Å, 2 Re at 2.46 Å
Se ×1 at 0.6642 0.0104 0.6390; neighbours 1 O at 1.64 Å, 2 Re at 2.46 Å
Se ×1 at 0.3359 0.9894 0.3605; neighbours 1 O at 1.64 Å, 2 Re at 2.46 Å
Se ×1 at 0.4915 0.3206 0.2807; neighbours 3 Re at 2.49–2.52 Å
Se ×1 at 0.5087 0.6799 0.7194; neighbours 3 Re at 2.49–2.52 Å
Se ×1 at 0.0181 0.7231 0.6923; neighbours 3 Re at 2.50–2.52 Å
Se ×1 at 0.9819 0.2768 0.3074; neighbours 3 Re at 2.50–2.52 Å
Se ×1 at 0.5706 0.3266 0.8043; neighbours 3 Re at 2.50–2.52 Å
Se ×1 at 0.4296 0.6739 0.1957; neighbours 3 Re at 2.50–2.52 Å
Se ×1 at 0.9326 0.2128 0.6544; neighbours 3 Re at 2.50–2.52 Å
Se ×1 at 0.0674 0.7872 0.3450; neighbours 3 Re at 2.50–2.52 Å
Se ×1 at 0.7214 0.6709 0.9279; neighbours 3 Re at 2.43–2.60 Å
Se ×1 at 0.2788 0.3296 0.0722; neighbours 3 Re at 2.43–2.60 Å
Se ×1 at 0.7726 0.0576 0.3391; neighbours 3 Re at 2.43–2.60 Å
Se ×1 at 0.2275 0.9422 0.6605; neighbours 3 Re at 2.43–2.60 Å
O ×1 at 0.7307 0.5836 0.4280; neighbours 2 O at 1.27 Å
O ×1 at 0.2694 0.4134 0.5753; neighbours 2 O at 1.27 Å
O ×1 at 0.5037 0.9831 0.0553; neighbours 1 O at 1.21 Å
O ×1 at 0.4932 0.0198 0.9422; neighbours 1 O at 1.21 Å
O ×1 at 0.9960 0.9447 0.0281; neighbours 1 O at 1.21 Å
O ×1 at 0.0054 0.0569 0.9701; neighbours 1 O at 1.21 Å
O ×1 at 0.9973 0.6197 0.0313; neighbours 1 Se at 1.64 Å
O ×1 at 0.0030 0.3810 0.9686; neighbours 1 Se at 1.64 Å
O ×1 at 0.4992 0.9755 0.3744; neighbours 1 Se at 1.64 Å
O ×1 at 0.5011 0.0240 0.6247; neighbours 1 Se at 1.64 Å
O ×1 at 0.8667 0.5493 0.3998; neighbours 1 O at 1.27 Å
O ×1 at 0.1333 0.4489 0.6012; neighbours 1 O at 1.27 Å
O ×1 at 0.6719 0.6938 0.3609; neighbours 1 O at 1.27 Å
O ×1 at 0.3260 0.3028 0.6436; neighbours 1 O at 1.27 Å
F ×1 at 0.7327 0.4832 0.2309; neighbours 1 Re at 1.92 Å
F ×1 at 0.2675 0.5174 0.7692; neighbours 1 Re at 1.92 Å
F ×1 at 0.7696 0.7577 0.5435; neighbours 1 Re at 1.92 Å
F ×1 at 0.2307 0.2421 0.4561; neighbours 1 Re at 1.92 Å
F ×1 at 0.8200 0.4900 0.7031; neighbours 1 Re at 1.92 Å
F ×1 at 0.1803 0.5105 0.2970; neighbours 1 Re at 1.92 Å
F ×1 at 0.6754 0.3016 0.5009; neighbours 1 Re at 1.93 Å
F ×1 at 0.3245 0.6982 0.4987; neighbours 1 Re at 1.93 Å
F ×1 at 0.8317 0.9519 0.8383; neighbours 1 Re at 1.91 Å
F ×1 at 0.1681 0.0482 0.1612; neighbours 1 Re at 1.91 Å
F ×1 at 0.6767 0.1577 0.0667; neighbours 1 Re at 1.91 Å
F ×1 at 0.3236 0.8428 0.9333; neighbours 1 Re at 1.91 Å
Volume 527.3 Å³ per formula unit, formation energy −15.56 eV per formula unit

### Re3Se4O8F
Space group P1 (No. 1), 32 atoms in the conventional cell
Cell: a = 8.086 Å, b = 8.459 Å, c = 11.721 Å, α = 108.87 °, β = 106.91 °, γ = 92.37 °
Re ×1 at 0.0026 0.1941 0.9518; neighbours 1 F at 1.98 Å, 4 Se at 2.47–2.53 Å, 3 Re at 2.55–2.73 Å
Re ×1 at 0.7207 0.9510 0.8739; neighbours 1 O at 1.71 Å, 4 Se at 2.47–2.58 Å, 1 Re at 2.73 Å
Re ×1 at 0.0368 0.8783 0.8178; neighbours 1 O at 1.73 Å, 4 Se at 2.50–2.59 Å, 2 Re at 2.70–2.79 Å
Re ×1 at 0.0126 0.7983 0.0776; neighbours 1 O at 1.71 Å, 4 Se at 2.47–2.57 Å, 2 Re at 2.76–2.80 Å
Re ×1 at 0.2300 0.0547 0.0720; neighbours 1 F at 2.00 Å, 4 Se at 2.49–2.52 Å, 4 Re at 2.55–2.80 Å
Re ×1 at 0.9765 0.1360 0.1919; neighbours 1 O at 1.70 Å, 4 Se at 2.48–2.59 Å, 2 Re at 2.80 Å
Se ×1 at 0.8226 0.0491 0.7215; neighbours 3 Re at 2.51–2.55 Å
Se ×1 at 0.2395 0.0036 0.2716; neighbours 3 Re at 2.49–2.52 Å
Se ×1 at 0.7540 0.2420 0.0341; neighbours 3 Re at 2.47–2.59 Å
Se ×1 at 0.8269 0.6749 0.8409; neighbours 3 Re at 2.47–2.57 Å
Se ×1 at 0.2693 0.1255 0.8888; neighbours 3 Re at 2.50 Å
Se ×1 at 0.2405 0.7489 0.9672; neighbours 3 Re at 2.50–2.59 Å
Se ×1 at 0.1864 0.3524 0.1813; neighbours 3 Re at 2.50–2.53 Å
Se ×1 at 0.7312 0.8988 0.0807; neighbours 3 Re at 2.47–2.58 Å
O ×1 at 0.5144 0.3350 0.7691; neighbours 1 O at 1.21 Å
O ×1 at 0.4452 0.7320 0.4789; neighbours 1 O at 1.21 Å
O ×1 at 0.9250 0.5989 0.3825; neighbours 1 O at 1.21 Å
O ×1 at 0.5766 0.6694 0.5028; neighbours 1 O at 1.21 Å
O ×1 at 0.9070 0.7436 0.3940; neighbours 1 O at 1.21 Å
O ×1 at 0.4922 0.4508 0.8534; neighbours 1 O at 1.21 Å
O ×1 at 0.5576 0.5690 0.1576; neighbours 1 O at 1.21 Å
O ×1 at 0.3198 0.4037 0.5226; neighbours 1 O at 1.21 Å
O ×1 at 0.1278 0.1038 0.5759; neighbours 1 O at 1.21 Å
O ×1 at 0.2556 0.4939 0.5958; neighbours 1 O at 1.21 Å
O ×1 at 0.2433 0.0200 0.5647; neighbours 1 O at 1.21 Å
O ×1 at 0.5082 0.6830 0.2265; neighbours 1 O at 1.21 Å
O ×1 at 0.5130 0.9075 0.7693; neighbours 1 Re at 1.71 Å
O ×1 at 0.0767 0.7878 0.6755; neighbours 1 Re at 1.73 Å
O ×1 at 0.0202 0.6620 0.1588; neighbours 1 Re at 1.71 Å
O ×1 at 0.9659 0.2181 0.3424; neighbours 1 Re at 1.70 Å
F ×1 at 0.0117 0.4043 0.9130; neighbours 1 Re at 1.98 Å
F ×1 at 0.4900 0.1095 0.1458; neighbours 1 Re at 2.00 Å
Volume 358.8 Å³ per formula unit, formation energy −5.72 eV per formula unit

### ReTe5O6F25
Space group P2_1/c (No. 14), 148 atoms in the conventional cell
Cell: a = 8.879 Å, b = 18.523 Å, c = 13.763 Å, β = 106.49 °
Re ×4 at 0.0868 0.5389 0.1914; neighbours 6 O at 1.69–1.97 Å
Te ×4 at 0.9516 0.1142 0.0735; neighbours 5 F at 1.83 Å, 1 O at 1.85 Å
Te ×4 at 0.6560 0.9115 0.1535; neighbours 5 F at 1.82–1.83 Å, 1 O at 1.88 Å
Te ×4 at 0.5777 0.3426 0.7570; neighbours 5 F at 1.82 Å, 1 O at 1.89 Å
Te ×4 at 0.8253 0.8259 0.5484; neighbours 5 F at 1.81 Å, 1 O at 1.88 Å
Te ×4 at 0.7486 0.0701 0.6532; neighbours 5 F at 1.82–1.83 Å, 1 O at 1.88 Å
O ×4 at 0.7158 0.0786 0.3004; neighbours 1 Re at 1.88 Å, 1 Te at 1.89 Å
O ×4 at 0.9004 0.9760 0.3945; neighbours 1 Re at 1.69 Å
O ×4 at 0.0066 0.1095 0.4044; neighbours 1 Re at 1.88 Å, 1 Te at 1.88 Å
O ×4 at 0.9299 0.1079 0.2032; neighbours 1 Te at 1.85 Å, 1 Re at 1.97 Å
O ×4 at 0.8832 0.9905 0.6948; neighbours 1 Te at 1.88 Å, 1 Re at 1.90 Å
O ×4 at 0.8237 0.5232 0.6974; neighbours 1 Te at 1.88 Å, 1 Re at 1.90 Å
F ×4 at 0.2800 0.5752 0.7213; neighbours 1 Te at 1.82 Å
F ×4 at 0.8694 0.8219 0.4272; neighbours 1 Te at 1.82 Å
F ×4 at 0.9575 0.7508 0.5947; neighbours 1 Te at 1.81 Å
F ×4 at 0.7774 0.8299 0.6686; neighbours 1 Te at 1.82 Å
F ×4 at 0.4319 0.6676 0.1132; neighbours 1 Te at 1.82 Å
F ×4 at 0.3368 0.2634 0.9992; neighbours 1 Te at 1.82 Å
F ×4 at 0.2574 0.7202 0.2165; neighbours 1 Te at 1.82 Å
F ×4 at 0.4132 0.8523 0.8729; neighbours 1 Te at 1.82 Å
F ×4 at 0.5574 0.7673 0.7813; neighbours 1 Te at 1.82 Å
F ×4 at 0.6935 0.5980 0.0027; neighbours 1 Te at 1.83 Å
F ×4 at 0.0855 0.8677 0.3086; neighbours 1 Te at 1.83 Å
F ×4 at 0.2142 0.1654 0.8039; neighbours 1 Te at 1.82 Å
F ×4 at 0.7749 0.0658 0.5258; neighbours 1 Te at 1.83 Å
F ×4 at 0.5810 0.0095 0.6123; neighbours 1 Te at 1.82 Å
F ×4 at 0.4918 0.6505 0.6096; neighbours 1 Te at 1.82 Å
F ×4 at 0.8692 0.8319 0.8832; neighbours 1 Te at 1.83 Å
F ×4 at 0.3818 0.4145 0.2224; neighbours 1 Te at 1.83 Å
F ×4 at 0.3083 0.4072 0.4701; neighbours 1 Te at 1.82 Å
F ×4 at 0.5861 0.5944 0.2693; neighbours 1 Te at 1.82 Å
F ×4 at 0.7717 0.0623 0.0204; neighbours 1 Te at 1.83 Å
F ×4 at 0.9290 0.9680 0.9070; neighbours 1 Te at 1.83 Å
F ×4 at 0.9726 0.3813 0.4455; neighbours 1 Te at 1.83 Å
F ×4 at 0.3812 0.8528 0.3866; neighbours 1 Te at 1.82 Å
F ×4 at 0.4776 0.4875 0.3879; neighbours 1 Te at 1.82 Å
F ×4 at 0.8384 0.3020 0.5491; neighbours 1 Te at 1.83 Å
Volume 542.6 Å³ per formula unit, formation energy −70.08 eV per formula unit

### RuO2F6
Space group C2/c (No. 15), 72 atoms in the conventional cell
Cell: a = 13.598 Å, b = 9.939 Å, c = 9.798 Å, β = 133.87 °
Ru ×4 at 0.0000 0.0000 0.0000; neighbours 6 F at 1.85 Å
Ru ×4 at 0.5000 0.0000 0.5000; neighbours 6 F at 1.85 Å
O ×8 at 0.7346 0.7255 0.4361; neighbours 1 O at 1.12 Å
O ×8 at 0.2990 0.7663 0.5228; neighbours 1 O at 1.12 Å
F ×8 at 0.0560 0.8603 0.9428; neighbours 1 Ru at 1.85 Å
F ×8 at 0.6129 0.9498 0.4652; neighbours 1 Ru at 1.86 Å
F ×8 at 0.6477 0.3957 0.5868; neighbours 1 Ru at 1.86 Å
F ×8 at 0.6051 0.5662 0.7422; neighbours 1 Ru at 1.85 Å
F ×8 at 0.8631 0.6109 0.8029; neighbours 1 Ru at 1.85 Å
F ×8 at 0.9364 0.6413 0.3336; neighbours 1 Ru at 1.85 Å
Volume 119.3 Å³ per formula unit, formation energy −10.18 eV per formula unit

### RuOF4
Space group P2_12_12_1 (No. 19), 48 atoms in the conventional cell
Cell: a = 5.474 Å, b = 9.296 Å, c = 12.465 Å
Ru ×4 at 0.3955 0.2684 0.2944; neighbours 1 O at 1.63 Å, 5 F at 1.82–2.05 Å
Ru ×4 at 0.1506 0.9839 0.4862; neighbours 1 O at 1.62 Å, 5 F at 1.82–2.05 Å
O ×4 at 0.1481 0.3161 0.7331; neighbours 1 Ru at 1.63 Å
O ×4 at 0.9114 0.5772 0.4714; neighbours 1 Ru at 1.62 Å
F ×4 at 0.8360 0.8748 0.1364; neighbours 1 Ru at 1.82 Å
F ×4 at 0.3327 0.8429 0.7264; neighbours 1 Ru at 1.83 Å
F ×4 at 0.8651 0.3541 0.5737; neighbours 2 Ru at 2.01–2.05 Å
F ×4 at 0.1169 0.6045 0.6811; neighbours 1 Ru at 1.84 Å
F ×4 at 0.4136 0.3905 0.5559; neighbours 1 Ru at 1.82 Å
F ×4 at 0.6316 0.6081 0.6439; neighbours 1 Ru at 1.84 Å
F ×4 at 0.3800 0.9101 0.1275; neighbours 2 Ru at 2.03–2.05 Å
F ×4 at 0.9331 0.8517 0.5401; neighbours 1 Ru at 1.84 Å
Volume 79.3 Å³ per formula unit, formation energy −8.03 eV per formula unit